# Crystal structure (computed, machine-learned potential, ±1.2 kcal/mol per atom)

### Li15Cr2N9
Space group Pna2_1 (No. 33), 104 atoms in the conventional cell
Cell: a = 9.299 Å, b = 10.128 Å, c = 10.123 Å
Li ×4 at 0.2489 0.2428 0.7491; neighbours 4 N at 2.04–2.16 Å
Li ×4 at 0.2426 0.5906 0.7781; neighbours 4 N at 1.98–2.31 Å
Li ×4 at 0.2427 0.7795 0.9085; neighbours 4 N at 1.96–2.31 Å
Li ×4 at 0.2430 0.7169 0.5885; neighbours 4 N at 1.97–2.44 Å
Li ×4 at 0.2435 0.9119 0.7162; neighbours 4 N at 1.96–2.42 Å
Li ×4 at 0.2132 0.5636 0.4052; neighbours 4 N at 2.12 Å
Li ×4 at 0.2328 0.0993 0.5634; neighbours 4 N at 1.96–2.18 Å
Li ×4 at 0.2200 0.4027 0.9277; neighbours 4 N at 2.12–2.18 Å
Li ×4 at 0.2400 0.9254 0.1025; neighbours 4 N at 1.96–2.24 Å
Li ×4 at 0.0182 0.2739 0.0843; neighbours 4 N at 2.03–2.28 Å
Li ×4 at 0.0165 0.0962 0.2342; neighbours 4 N at 1.97–2.21 Å
Li ×4 at 0.0161 0.4177 0.2678; neighbours 4 N at 2.03–2.14 Å
Li ×4 at 0.0162 0.2399 0.4060; neighbours 4 N at 1.99–2.10 Å
Li ×4 at 0.0003 0.7296 0.2701; neighbours 4 N at 1.98–2.12 Å
Li ×4 at 0.0017 0.8989 0.0995; neighbours 4 N at 2.08–2.12 Å
Cr ×4 at 0.0040 0.5809 0.0782; neighbours 4 N at 1.74–1.80 Å
Cr ×4 at 0.0039 0.0783 0.9186; neighbours 4 N at 1.75–1.79 Å
N ×4 at 0.1422 0.2526 0.2480; neighbours 8 Li at 1.96–2.05 Å
N ×4 at 0.1248 0.5822 0.2120; neighbours 1 Cr at 1.76 Å, 6 Li at 1.98–2.13 Å
N ×4 at 0.1120 0.2774 0.5881; neighbours 1 Cr at 1.80 Å, 7 Li at 2.04–2.27 Å
N ×4 at 0.1125 0.9117 0.2778; neighbours 1 Cr at 1.79 Å, 7 Li at 2.08–2.26 Å
N ×4 at 0.1247 0.2116 0.9176; neighbours 1 Cr at 1.76 Å, 6 Li at 1.98–2.13 Å
N ×4 at 0.1062 0.5577 0.5906; neighbours 1 Cr at 1.74 Å, 6 Li at 1.96–2.31 Å
N ×4 at 0.1085 0.5899 0.9359; neighbours 1 Cr at 1.74 Å, 6 Li at 1.96–2.31 Å
N ×4 at 0.1040 0.9197 0.5602; neighbours 1 Cr at 1.75 Å, 7 Li at 2.05–2.44 Å
N ×4 at 0.1067 0.9337 0.9186; neighbours 1 Cr at 1.75 Å, 7 Li at 2.01–2.42 Å
Volume 238.4 Å³ per formula unit, formation energy -387 kcal/mol